Crystal structures (calculated, machine-learned potential, ±0.7 kcal/mol per atom)

### CaNdGa3O7
Space group P2_1 (No. 4), 24 atoms in the conventional cell
Cell: a = 5.208 Å, b = 7.863 Å, c = 7.894 Å, β = 90.59 °
Ca ×2 at 0.5266 0.6566 0.0760; neighbours 7 O at 2.35–3.07 Å
Nd ×2 at 0.4992 0.3422 0.4059; neighbours 8 O at 2.33–2.69 Å
Ga ×2 at 0.0071 0.5009 0.7391; neighbours 4 O at 1.81–1.84 Å
Ga ×2 at 0.9698 0.8580 0.8970; neighbours 4 O at 1.80–1.86 Å
Ga ×2 at 0.9617 0.1450 0.6093; neighbours 4 O at 1.80–1.88 Å
O ×2 at 0.2011 0.5186 0.2307; neighbours 2 Ga at 1.82–1.84 Å, 1 Ca at 2.36 Å, 1 Nd at 2.49 Å
O ×2 at 0.2345 0.5748 0.5790; neighbours 2 Ga at 1.84–1.88 Å, 2 Nd at 2.52–2.67 Å
O ×2 at 0.1892 0.3879 0.9004; neighbours 2 Ga at 1.81 Å, 2 Ca at 2.35–3.07 Å
O ×2 at 0.7947 0.6683 0.8169; neighbours 2 Ga at 1.83–1.86 Å, 1 Ca at 2.49 Å, 1 Nd at 2.69 Å
O ×2 at 0.8006 0.3512 0.6261; neighbours 2 Ga at 1.82 Å, 1 Nd at 2.33 Å
O ×2 at 0.3140 0.8576 0.8798; neighbours 1 Ga at 1.80 Å, 2 Ca at 2.47–2.52 Å, 1 Nd at 2.47 Å
O ×2 at 0.3068 0.1389 0.6040; neighbours 1 Ga at 1.80 Å, 2 Nd at 2.46–2.54 Å, 1 Ca at 2.67 Å
Volume 161.6 Å³ per formula unit, formation energy -774 kcal/mol

### CaGa2O4
Space group Pnma (No. 62), 28 atoms in the conventional cell
Cell: a = 9.080 Å, b = 2.973 Å, c = 10.529 Å
Ca ×4 at 0.2574 0.7500 0.3451; neighbours 8 O at 2.34–2.53 Å
Ga ×4 at 0.5645 0.2500 0.8887; neighbours 6 O at 1.94–2.03 Å
Ga ×4 at 0.9181 0.7500 0.8959; neighbours 6 O at 1.96–2.03 Å
O ×4 at 0.5817 0.2500 0.0723; neighbours 3 Ga at 1.94–2.03 Å, 2 Ca at 2.35 Å
O ×4 at 0.4735 0.2500 0.7165; neighbours 3 Ga at 1.96–1.99 Å, 2 Ca at 2.50–2.53 Å
O ×4 at 0.8822 0.2500 0.0219; neighbours 3 Ga at 2.01 Å, 2 Ca at 2.34 Å
O ×4 at 0.7042 0.7500 0.8392; neighbours 3 Ga at 2.02 Å, 2 Ca at 2.47 Å
Volume 71.0 Å³ per formula unit, formation energy -421 kcal/mol

Crystal structure

Ca2Ga2O5
Space group Ima2 (No. 46), 36 atoms in the conventional cell
Cell: a = 14.530 Å, b = 5.561 Å, c = 5.336 Å
Ca ×8 at 0.6070 0.5277 0.0127; neighbours 8 O at 2.30–2.95 Å
Ga ×4 at 0.7500 0.0710 0.0481; neighbours 4 O at 1.81–1.89 Å
Ga ×4 at 0.0000 0.5000 0.5009; neighbours 6 O at 1.93–2.09 Å
O ×8 at 0.5143 0.2460 0.2519; neighbours 2 Ga at 1.93–1.95 Å, 4 Ca at 2.43–2.55 Å
O ×4 at 0.7500 0.3759 0.8980; neighbours 2 Ga at 1.88–1.89 Å, 2 Ca at 2.32 Å
O ×8 at 0.8589 0.5700 0.4703; neighbours 2 Ga at 1.81–2.09 Å, 3 Ca at 2.30–2.95 Å
Volume 107.8 Å³ per formula unit, formation energy -574 kcal/mol